# YOF polymorphs (calculated, ±1.9 kJ/mol)

a) P4/nmm, 39.5 Å³ per formula unit, energy above the lowest 6.4 kJ/mol
   Y: 4 O at 2.23 Å, 4 F at 2.47 Å
   O: 4 Y at 2.23 Å
   F: 4 Y at 2.47 Å

b) R-3m, 38.8 Å³ per formula unit, energy above the lowest 0.0 kJ/mol
   Y: 4 O at 2.25–2.27 Å, 4 F at 2.40–2.42 Å
   O: 4 Y at 2.25–2.27 Å
   F: 4 Y at 2.40–2.42 Å

c) F-43m, 38.5 Å³ per formula unit, energy above the lowest 12.4 kJ/mol
   Y: 4 F at 2.32 Å, 4 O at 2.32 Å
   O: 4 Y at 2.32 Å
   F: 4 Y at 2.32 Å

* * *

# YP3O9 polymorphs (±7 meV/atom)

1) P1, 181.7 Å³ per formula unit, energy above the lowest 509 meV/atom
   Y: 7 O at 2.05–2.65 Å
   P: 3 to 4 O at 1.45–1.71 Å, 0 to 1 P at 2.19 Å
   O: 0 to 2 P at 1.45–1.71 Å, 0 to 2 Y at 2.05–2.65 Å

2) R-3, 195.9 Å³ per formula unit, energy above the lowest 8 meV/atom
   Y: 6 O at 2.17–2.27 Å
   P: 4 O at 1.48–1.59 Å
   O: 1 to 2 P at 1.48–1.59 Å, 0 to 1 Y at 2.17–2.27 Å

3) Cc, 187.7 Å³ per formula unit, energy above the lowest 12 meV/atom
   Y: 6 O at 2.22–2.26 Å
   P: 4 O at 1.48–1.59 Å
   O: 1 to 2 P at 1.48–1.59 Å, 0 to 1 Y at 2.22–2.26 Å

4) P2_1/m, 184.7 Å³ per formula unit, energy above the lowest 0 meV/atom
   Y: 6 O at 2.22–2.27 Å
   P: 4 O at 1.48–1.60 Å
   O: 1 to 2 P at 1.48–1.60 Å, 0 to 1 Y at 2.22–2.27 Å

5) P2_1/c, 186.6 Å³ per formula unit, energy above the lowest 8 meV/atom
   Y: 6 O at 2.21–2.27 Å
   P: 4 O at 1.48–1.60 Å
   O: 1 to 2 P at 1.48–1.60 Å, 0 to 1 Y at 2.21–2.27 Å

* * *

# YPO4 polymorphs (±0.9 kcal/mol)

A) P6_222, 84.1 Å³ per formula unit, relative energy 7.6 kcal/mol; a = 6.841 Å, c = 6.225 Å
   Y (0.500, 0.500, 0.833): 8 O at 2.29–2.48 Å
   P (0.500, 0.500, 0.333): 4 O at 1.53 Å
   O (0.444, 0.303, 0.485): 1 P at 1.53 Å, 2 Y at 2.29–2.48 Å
B) I4_1/amd, 70.8 Å³ per formula unit, relative energy 0.0 kcal/mol; a = 6.869 Å, c = 6.000 Å; origin choice 2
   Y (0.500, 0.750, 0.875): 8 O at 2.30–2.37 Å
   P (0.500, 0.250, 0.625): 4 O at 1.54 Å
   O (0.500, 0.575, 0.215): 1 P at 1.54 Å, 2 Y at 2.30–2.37 Å

* * *

# YPd2Ga polymorphs (±3 kJ/mol)

a) Imm2, 69.7 Å³ per formula unit, energy above the lowest 61.4 kJ/mol; a = 4.012 Å, b = 4.049 Å, c = 8.579 Å
   Y (0.000, 0.500, 0.500): 8 Pd at 2.85–2.95 Å, 4 Ga at 2.94 Å, 4 Y at 4.01–4.05 Å
   Ga (0.500, 0.500, 0.249): 8 Pd at 2.85–2.96 Å, 4 Y at 2.94 Å
   Pd (0.000, 0.000, 0.250): 4 Ga at 2.85 Å, 4 Pd at 2.94 Å, 4 Y at 2.94 Å
   Pd (0.500, 0.000, 0.501): 4 Y at 2.85 Å, 4 Ga at 2.92–2.96 Å, 4 Pd at 2.94 Å

b) Pnma, 71.2 Å³ per formula unit, energy above the lowest 0.0 kJ/mol; a = 7.231 Å, b = 7.077 Å, c = 5.565 Å
   Y (0.973, 0.250, 0.858): 5 Ga at 2.96–3.80 Å, 10 Pd at 3.01–3.56 Å, 4 Y at 3.81–3.90 Å
   Ga (0.616, 0.250, 0.141): 6 Pd at 2.51–2.60 Å, 5 Y at 2.96–3.80 Å
   Pd (0.817, 0.052, 0.410): 3 Ga at 2.51–2.60 Å, 4 Pd at 2.81–3.03 Å, 5 Y at 3.01–3.56 Å